## Cu2As2O7 polymorphs (calculated, ±7 kJ/mol)

a) C2/c, 135.2 Å³ per formula unit, energy above the lowest 0.0 kJ/mol; a = 7.242 Å, b = 8.220 Å, c = 9.741 Å, β = 111.1 °
   Cu (0.469, 0.816, 0.010): 5 O at 1.92–2.25 Å
   As (0.801, 0.987, 0.294): 4 O at 1.64–1.73 Å
   O (0.889, 0.499, 0.868): 1 As at 1.68 Å, 2 Cu at 1.98 Å
   O (0.665, 0.658, 0.113): 1 As at 1.64 Å, 1 Cu at 1.92 Å
   O (0.734, 0.669, 0.609): 1 As at 1.66 Å, 2 Cu at 1.93–2.25 Å
   O (0.500, 0.578, 0.750): 2 As at 1.73 Å
b) C2/m, 132.3 Å³ per formula unit, energy above the lowest 9.8 kJ/mol; a = 7.076 Å, b = 8.229 Å, c = 4.842 Å, β = 110.2 °
   Cu (0.500, 0.187, 0.500): 4 O at 1.92–1.98 Å
   As (0.210, 0.000, 0.905): 4 O at 1.65–1.70 Å
   O (0.212, 0.167, 0.716): 1 As at 1.65 Å, 1 Cu at 1.92 Å
   O (0.000, 0.000, 0.000): 2 As at 1.70 Å
   O (0.399, 0.000, 0.232): 1 As at 1.68 Å, 2 Cu at 1.98 Å

* * *

## Relaxed crystal structures (±0.05 eV per atom)

MgCu4As4S4
Space group P1 (No. 1), 13 atoms in the conventional cell
Cell: a = 3.703 Å, b = 5.280 Å, c = 13.405 Å, α = 82.89 °, β = 85.66 °, γ = 88.23 °
Mg ×1 at 0.9088 0.3067 0.5946; neighbours 2 S at 2.43 Å, 1 As at 2.66 Å
Cu ×1 at 0.2228 0.3529 0.3006; neighbours 3 S at 2.28 Å, 1 As at 2.39 Å
Cu ×1 at 0.7573 0.9008 0.1678; neighbours 3 S at 2.26–2.27 Å, 1 As at 2.37 Å
Cu ×1 at 0.8455 0.5650 0.7720; neighbours 3 S at 2.22–2.33 Å
Cu ×1 at 0.3171 0.1379 0.8607; neighbours 3 S at 2.31 Å, 1 As at 2.39 Å
As ×1 at 0.7792 0.6645 0.0278; neighbours 1 S at 2.24 Å, 1 Cu at 2.37 Å, 2 As at 2.46–2.49 Å
As ×1 at 0.1692 0.0445 0.4468; neighbours 1 Cu at 2.39 Å, 2 As at 2.44–2.49 Å, 1 Mg at 2.66 Å
As ×1 at 0.6887 0.7335 0.4578; neighbours 1 S at 2.24 Å, 2 As at 2.44–2.49 Å
As ×1 at 0.2928 0.3653 0.0044; neighbours 1 S at 2.23 Å, 1 Cu at 2.39 Å, 2 As at 2.46–2.49 Å
S ×1 at 0.8255 0.8729 0.8711; neighbours 3 Cu at 2.22–2.32 Å, 1 As at 2.24 Å
S ×1 at 0.7102 0.6049 0.3045; neighbours 1 As at 2.24 Å, 3 Cu at 2.26–2.29 Å
S ×1 at 0.2481 0.1518 0.1591; neighbours 1 As at 2.23 Å, 3 Cu at 2.27 Å
S ×1 at 0.3749 0.3826 0.7051; neighbours 3 Cu at 2.31–2.33 Å, 2 Mg at 2.43 Å
Volume 259.3 Å³ per formula unit, formation energy -4.29 eV per formula unit

---

MgCu3AsS4
Space group P1 (No. 1), 9 atoms in the conventional cell
Cell: a = 4.360 Å, b = 6.700 Å, c = 6.922 Å, α = 68.06 °, β = 79.30 °, γ = 79.37 °
Mg ×1 at 0.8522 0.3800 0.3485; neighbours 4 S at 2.36–2.49 Å
Cu ×1 at 0.9173 0.5354 0.7234; neighbours 2 S at 2.18–2.21 Å
Cu ×1 at 0.3991 0.4265 0.9439; neighbours 3 S at 2.20–2.32 Å
Cu ×1 at 0.4769 0.9053 0.3986; neighbours 3 S at 2.22–2.25 Å
As ×1 at 0.0614 0.9674 0.9351; neighbours 3 S at 2.25–2.34 Å
S ×1 at 0.6985 0.7628 0.1552; neighbours 1 Cu at 2.22 Å, 1 As at 2.25 Å, 1 Mg at 2.44 Å
S ×1 at 0.2273 0.7560 0.7231; neighbours 3 Cu at 2.18–2.25 Å, 1 As at 2.34 Å
S ×1 at 0.3970 0.2688 0.2853; neighbours 2 Cu at 2.20–2.24 Å, 2 Mg at 2.36–2.41 Å
S ×1 at 0.7204 0.2479 0.7370; neighbours 2 Cu at 2.21–2.32 Å, 1 As at 2.33 Å, 1 Mg at 2.49 Å
Volume 182.8 Å³ per formula unit, formation energy -4.48 eV per formula unit

---

MgCu3AsS4
Space group P-42m (No. 111), 9 atoms in the conventional cell
Cell: a = 5.377 Å, c = 5.856 Å
Mg ×1 at 0.0000 0.0000 0.0000; neighbours 4 S at 2.43 Å
Cu ×2 at 0.5000 0.0000 0.0000; neighbours 4 S at 2.36 Å
Cu ×1 at 0.5000 0.5000 0.5000; neighbours 4 S at 2.37 Å
As ×1 at 0.0000 0.0000 0.5000; neighbours 4 S at 2.51 Å
S ×4 at 0.7379 0.7379 0.7619; neighbours 3 Cu at 2.36 Å, 1 Mg at 2.43 Å, 1 As at 2.51 Å
Volume 169.3 Å³ per formula unit, formation energy -3.19 eV per formula unit

---

MnCuAs
Space group P4/nmm (No. 129), 6 atoms in the conventional cell, origin choice 2
Cell: a = 3.805 Å, c = 6.331 Å
Mn ×2 at 0.2500 0.2500 0.1612; neighbours 5 As at 2.53–2.74 Å, 4 Cu at 2.87 Å, 4 Mn at 3.38 Å
Cu ×2 at 0.2500 0.7500 0.5000; neighbours 4 As at 2.52 Å, 4 Cu at 2.69 Å, 4 Mn at 2.87 Å
As ×2 at 0.2500 0.2500 0.7611; neighbours 4 Cu at 2.52 Å, 5 Mn at 2.53–2.74 Å
Volume 45.8 Å³ per formula unit, formation energy -0.73 eV per formula unit

* * *

## Isostructural CuAsJ, J = S, Se and Te, Pnma (No. 62) (±0.03 eV per atom)

compound  a (Å)   b (Å)  c (Å)  formation energy from the elements (eV per formula unit)
CuAsS     11.327  3.740  5.430  -0.79
CuAsSe    11.715  3.875  5.594  -0.61
CuAsTe    12.265  4.178  5.701  -0.21

* * *

## Cu3AsS4 polymorphs (±1.2 kcal/mol)

1) P-43m, 144.1 Å³ per formula unit, energy above the lowest 5.2 kcal/mol
   Cu: 4 S at 2.29 Å
   As: 4 S at 2.22 Å
   S: 1 As at 2.22 Å, 3 Cu at 2.29 Å

2) Pmn2_1, 144.3 Å³ per formula unit, energy above the lowest 0.0 kcal/mol
   Cu: 4 S at 2.29–2.33 Å
   Cu: 4 S at 2.28–2.31 Å
   As: 4 S at 2.19 Å
   S: 1 As at 2.21 Å, 3 Cu at 2.28–2.33 Å
   S: 1 As at 2.19 Å, 3 Cu at 2.29 Å
   S: 1 As at 2.20 Å, 3 Cu at 2.28 Å

3) Pm, 151.4 Å³ per formula unit, energy above the lowest 31.9 kcal/mol
   Cu: 4 S at 2.23–2.80 Å
   Cu: 4 S at 2.28–2.33 Å
   Cu: 3 S at 2.19–2.25 Å
   As: 4 S at 2.18–2.29 Å
   S: 1 As at 2.18 Å, 3 Cu at 2.33–2.80 Å
   S: 1 As at 2.22 Å, 3 Cu at 2.25–2.32 Å
   S: 2 As at 2.29 Å, 1 Cu at 2.30 Å
   S: 4 Cu at 2.19–2.28 Å